Lowest-energy products of mixtures of solids, 0 K (computed, machine-learned potential)

TlCl3 + MoCl6: no products of lower energy found

Tl2Te + ZrTe2: no products of lower energy found

RuCl3 + Re → Ru + ReCl3
Formation energies (kcal/mol): RuCl3 -61.40; Re 0.00; Ru 0.00; ReCl3 -69.86.
ΔE = 1×(0.00) + 1×(-69.86) − 1×(-61.40) − 1×(0.00) ≈ -8 ± 2 kcal/mol

Bi2O3 + 2 La → 2 Bi + La2O3
Formation energies (kcal/mol): Bi2O3 -136.6; La 0.0; Bi 0.0; La2O3 -428.3.
ΔE = 2×(0.0) + 1×(-428.3) − 1×(-136.6) − 2×(0.0) ≈ -292 ± 3 kcal/mol

3 SnS + 2 Y → 3 Sn + Y2S3
Formation energies (kcal/mol): SnS -24.4802; Y 0.0000; Sn 0.0000; Y2S3 -280.9467.
ΔE = 3×(0.0000) + 1×(-280.9467) − 3×(-24.4802) − 2×(0.0000) ≈ -208 ± 6 kcal/mol

SiCl4 + CuCl2: no products of lower energy found

3 Ag2Se + 2 Tm → 6 Ag + Tm2Se3
Formation energies (kcal/mol): Ag2Se -10; Tm 0; Ag 0; Tm2Se3 -246.
ΔE = 6×(0) + 1×(-246) − 3×(-10) − 2×(0) = -216 ± 10 kcal/mol

La2S3 + Tm → LaS + LaTmS2
Formation energies (kcal/mol): La2S3 -287; Tm 0; LaS -110; LaTmS2 -214.
ΔE = 1×(-110) + 1×(-214) − 1×(-287) − 1×(0) = -37 ± 5 kcal/mol